Crystal structure (calculated, machine-learned potential, ±0.7 kcal/mol per atom)

### Ni2PdSe2
Space group I4/mmm (No. 139), 40 atoms in the conventional cell
Cell: a = 10.421 Å, c = 5.684 Å
Ni ×16 at 0.8468 0.6532 0.2500
Pd ×2 at 0.0000 0.0000 0.5000
Pd ×2 at 0.0000 0.0000 0.0000
Pd ×4 at 0.0000 0.5000 0.0000
Se ×8 at 0.2560 0.5000 0.0000
Se ×8 at 0.3321 0.6679 0.5000
Volume 77.2 Å³ per formula unit, formation energy -41 kcal/mol